# Relaxed crystal structures (computed, from a machine-learned potential, ±0.7 kcal/mol per atom)

NaC3O3
Space group Fddd (No. 70), 112 atoms in the conventional cell
Cell: a = 7.893 Å, b = 11.265 Å, c = 14.166 Å
Na ×16; neighbours 8 O at 2.43–2.80 Å
C ×16; neighbours 1 O at 1.24 Å, 2 C at 1.47 Å
C ×32; neighbours 1 O at 1.24 Å, 2 C at 1.47 Å
O ×32; neighbours 1 C at 1.24 Å, 3 Na at 2.43–2.80 Å
O ×16; neighbours 1 C at 1.24 Å, 2 Na at 2.43 Å
Volume 78.7 Å³ per formula unit, formation energy −164 kcal/mol

Na3C2O8
Space group C2 (No. 5), 52 atoms in the conventional cell
Cell: a = 20.416 Å, b = 3.494 Å, c = 10.022 Å, β = 118.00 °
Na ×2; neighbours 6 O at 2.30–2.42 Å
Na ×2; neighbours 6 O at 2.38–2.42 Å
Na ×4; neighbours 8 O at 2.24–2.95 Å
Na ×4; neighbours 7 O at 2.30–2.89 Å
C ×4; neighbours 3 O at 1.25–1.37 Å
C ×4; neighbours 3 O at 1.21–1.54 Å
O ×4; neighbours 1 C at 1.37 Å, 1 O at 1.46 Å, 3 Na at 2.32–2.89 Å
O ×4; neighbours 1 O at 1.31 Å, 1 C at 1.54 Å, 2 Na at 2.78–2.95 Å
O ×4; neighbours 1 C at 1.26 Å, 3 Na at 2.38–2.54 Å
O ×4; neighbours 1 C at 1.21 Å, 2 Na at 2.30–2.33 Å
O ×4; neighbours 1 C at 1.25 Å, 3 Na at 2.32–2.42 Å
O ×4; neighbours 1 C at 1.22 Å, 3 Na at 2.39–2.52 Å
O ×4; neighbours 1 O at 1.46 Å, 3 Na at 2.24–2.30 Å
O ×4; neighbours 1 O at 1.31 Å, 2 Na at 2.44–2.54 Å
Volume 157.8 Å³ per formula unit, formation energy −406 kcal/mol

Na4CO4
Space group I-42m (No. 121), 18 atoms in the conventional cell
Cell: a = 7.343 Å, c = 4.730 Å
Na ×8; neighbours 5 O at 2.23–2.55 Å
C ×2; neighbours 4 O at 1.41 Å
O ×8; neighbours 1 C at 1.41 Å, 5 Na at 2.23–2.55 Å
Volume 127.5 Å³ per formula unit, formation energy −341 kcal/mol

NaCO3
Space group R-3c (No. 167), 30 atoms in the conventional cell
Cell: a = 5.049 Å, c = 17.093 Å
Na ×6; neighbours 6 O at 2.40 Å
C ×6; neighbours 3 O at 1.26 Å
O ×18; neighbours 1 C at 1.26 Å, 2 Na at 2.40 Å
Volume 62.9 Å³ per formula unit, formation energy −168 kcal/mol

Na3C2O6
Space group C2/c (No. 15), 44 atoms in the conventional cell
Cell: a = 16.169 Å, b = 3.239 Å, c = 9.995 Å, β = 102.22 °
Na ×8; neighbours 6 O at 2.22–2.66 Å
Na ×4; neighbours 6 O at 2.31–2.39 Å
C ×8; neighbours 3 O at 1.26–1.30 Å
O ×8; neighbours 1 C at 1.30 Å, 2 Na at 2.39–2.66 Å
O ×8; neighbours 1 C at 1.26 Å, 3 Na at 2.22–2.33 Å
O ×8; neighbours 1 C at 1.29 Å, 4 Na at 2.44–2.51 Å
Volume 127.9 Å³ per formula unit, formation energy −425 kcal/mol

Na3C2O8
Space group C2/c (No. 15), 52 atoms in the conventional cell
Cell: a = 17.726 Å, b = 3.842 Å, c = 9.953 Å, β = 114.03 °
Na ×4; neighbours 6 O at 2.36–2.55 Å
Na ×8; neighbours 7 O at 2.33–2.56 Å
C ×8; neighbours 3 O at 1.26–1.32 Å
O ×8; neighbours 1 C at 1.28 Å, 3 Na at 2.33–2.46 Å
O ×8; neighbours 1 C at 1.32 Å, 2 Na at 2.36–2.42 Å
O ×8; neighbours 1 C at 1.26 Å, 3 Na at 2.36–2.55 Å
O ×8; neighbours 1 O at 1.19 Å, 2 Na at 2.50–2.56 Å
Volume 154.8 Å³ per formula unit, formation energy −420 kcal/mol

NaCO2
Space group C2/c (No. 15), 16 atoms in the conventional cell
Cell: a = 6.463 Å, b = 5.845 Å, c = 6.292 Å, β = 115.21 °
Na ×4; neighbours 6 O at 2.36–2.58 Å
C ×4; neighbours 2 O at 1.24 Å
O ×8; neighbours 1 C at 1.24 Å, 3 Na at 2.36–2.58 Å
Volume 53.8 Å³ per formula unit, formation energy −119 kcal/mol

Na4C2O5
Space group Cm (No. 8), 22 atoms in the conventional cell
Cell: a = 8.416 Å, b = 5.266 Å, c = 6.027 Å, β = 101.26 °
Na ×2; neighbours 5 O at 2.24–2.35 Å
Na ×2; neighbours 8 O at 2.46–2.80 Å
Na ×2; neighbours 7 O at 2.45–2.87 Å
Na ×2; neighbours 5 O at 2.25–2.48 Å
C ×2; neighbours 2 O at 1.30 Å
C ×2; neighbours 3 O at 1.28 Å
O ×4; neighbours 1 C at 1.30 Å, 5 Na at 2.31–2.80 Å
O ×4; neighbours 1 C at 1.29 Å, 5 Na at 2.25–2.87 Å
O ×2; neighbours 1 C at 1.28 Å, 5 Na at 2.24–2.75 Å
Volume 131.0 Å³ per formula unit, formation energy −428 kcal/mol

# Relaxed crystal structures (±0.03 eV/atom)

### NaC2O2
Space group P2_1/c (No. 14), 20 atoms in the conventional cell
Cell: a = 3.445 Å, b = 6.774 Å, c = 10.265 Å, β = 91.41 °
Na ×4 at 0.7111 0.5595 0.3491
C ×4 at 0.1134 0.8584 0.5001
C ×4 at 0.0992 0.4808 0.0952
O ×4 at 0.7833 0.9495 0.2902
O ×4 at 0.7549 0.3133 0.5049
Volume 59.9 Å³ per formula unit, formation energy -1.118 eV/atom

### Na4CO4
Space group I-42m (No. 121), 18 atoms in the conventional cell
Cell: a = 4.707 Å, c = 8.774 Å
Na ×8 at 0.3019 0.6981 0.1434
C ×2 at 0.0000 0.0000 0.0000
O ×8 at 0.3277 0.6723 0.4040
Volume 97.2 Å³ per formula unit, formation energy -1.642 eV/atom
Same arrangement of atoms: K4CO4